## Average voltages against Li, lowest structures at 0 K (computed, ±0.13 V)

CuPO4: step LiCuPO4 to Li2CuPO4; Li per unit of it 1 to 2; voltage against Li metal 3.19 V. CuP2O6: step CuP2O6 to LiCuP2O6; Li per unit of it 0 to 1; voltage against Li metal 3.02 V.

* * *

## Average voltages against Li, lowest structures at 0 K (±0.16 V)

CuP2O8: step Li4CuP2O8 to Li5CuP2O8; Li per unit of it 4 to 5; voltage against Li metal 3.51 V. CuRu2P4O14: step CuRu2P4O14 to LiCuRu2P4O14; Li per unit of it 0 to 1; voltage against Li metal 3.69 V. CuTa2O6: step CuTa2O6 to LiCuTa2O6; Li per unit of it 0 to 1; voltage against Li metal 3.02 V.

* * *

## Average voltages against Li, lowest structures at 0 K (±0.6 V)

{"composition without Li": "CuVO4", "step": "Li5Cu6V6O24 to Li11Cu12V12O48", "Li per unit of it": "0.83 to 0.92", "voltage against Li metal (V)": "4.98"}
{"composition without Li": "CuVO4", "step": "Li11Cu12V12O48 to LiCuVO4", "Li per unit of it": "0.92 to 1", "voltage against Li metal (V)": "4.95"}